Crystal structures (computed, ±0.05 eV per atom)

### LuIrSi
Space group Pnma (No. 62), 12 atoms in the conventional cell
Cell: a = 6.623 Å, b = 4.119 Å, c = 7.402 Å
Lu ×4 at 0.5089 0.2500 0.3134
Si ×4 at 0.7060 0.7500 0.1157
Ir ×4 at 0.8416 0.7500 0.4373
Volume 50.5 Å³ per formula unit, formation energy -3.37 eV per formula unit

### NiLaBN
Space group P4/nmm (No. 129), 8 atoms in the conventional cell, origin choice 2
Cell: a = 3.699 Å, c = 7.606 Å
La ×2 at 0.7500 0.7500 0.1748
Ni ×2 at 0.7500 0.2500 0.5000
B ×2 at 0.7500 0.7500 0.6503
N ×2 at 0.2500 0.2500 0.1598
Volume 52.0 Å³ per formula unit, formation energy -3.90 eV per formula unit

### C4H14F6N8S2Si
Space group P-1 (No. 2), 35 atoms in the conventional cell
Cell: a = 6.489 Å, b = 7.298 Å, c = 7.851 Å, α = 83.71 °, β = 83.54 °, γ = 66.56 °
Si ×1 at 0.5000 0.5000 0.0000
H ×2 at 0.8828 0.3645 0.2227
H ×2 at 0.2291 0.5696 0.3550
H ×2 at 0.6464 0.0465 0.6238
H ×2 at 0.2294 0.0269 0.9464
H ×2 at 0.3086 0.4951 0.5658
H ×2 at 0.4310 0.8532 0.1725
H ×2 at 0.9995 0.2528 0.9702
C ×2 at 0.1656 0.1177 0.1856
C ×2 at 0.0095 0.7332 0.5382
S ×2 at 0.1805 0.1181 0.5975
N ×2 at 0.6653 0.0356 0.7517
N ×2 at 0.2025 0.5924 0.4821
N ×2 at 0.0147 0.2619 0.2854
N ×2 at 0.1341 0.1402 0.0203
F ×2 at 0.2500 0.5460 0.1139
F ×2 at 0.5860 0.2566 0.0660
F ×2 at 0.6055 0.5431 0.1737
Volume 338.0 Å³ per formula unit, formation energy -29.88 eV per formula unit